## Crystal structure (computed, ±0.03 eV/atom)

K2Cd2O3
Space group P2_1/c (No. 14), 14 atoms in the conventional cell
Cell: a = 6.384 Å, b = 6.612 Å, c = 6.700 Å, β = 117.59 °
K ×4 at 0.1614 0.6546 0.9127
Cd ×4 at 0.6624 0.8746 0.9241
O ×2 at 0.0000 0.5000 0.5000
O ×4 at 0.3729 0.4008 0.2614
Volume 125.3 Å³ per formula unit, formation energy -1.340 eV/atom